# Relaxed crystal structures (calculated, from a machine-learned potential, ±0.05 eV/atom)

### Zn6H14P4O23
Space group P-1 (No. 2), 94 atoms in the conventional cell
Cell: a = 8.247 Å, b = 9.550 Å, c = 12.153 Å, α = 71.96 °, β = 81.92 °, γ = 80.26 °
Zn ×2 at 0.9680 0.5993 0.8775
Zn ×2 at 0.5724 0.6050 0.8804
Zn ×2 at 0.0733 0.8800 0.6113
Zn ×2 at 0.4733 0.8621 0.6059
Zn ×2 at 0.1839 0.6001 0.5029
Zn ×2 at 0.3564 0.6616 0.2507
P ×2 at 0.7920 0.2993 0.9770
P ×2 at 0.3200 0.5640 0.7156
P ×2 at 0.8237 0.6392 0.6359
P ×2 at 0.7086 0.0839 0.6284
H ×2 at 0.0676 0.8535 0.8375
H ×2 at 0.8841 0.8947 0.7880
H ×2 at 0.7335 0.7706 0.9820
H ×2 at 0.7460 0.6020 0.0550
H ×2 at 0.1887 0.0905 0.6812
H ×2 at 0.2422 0.1122 0.5510
H ×2 at 0.5612 0.8931 0.7894
H ×2 at 0.3751 0.8465 0.8355
H ×2 at 0.5530 0.8630 0.0975
H ×2 at 0.6526 0.7795 0.2016
H ×2 at 0.1633 0.3260 0.7045
H ×2 at 0.0293 0.2435 0.7928
H ×2 at 0.7585 0.0142 0.0164
H ×2 at 0.7084 0.0065 0.8993
O ×2 at 0.9339 0.3848 0.9778
O ×2 at 0.7974 0.1554 0.0784
O ×2 at 0.6244 0.3971 0.9899
O ×2 at 0.8072 0.2638 0.8607
O ×2 at 0.1949 0.5279 0.8209
O ×2 at 0.3045 0.4762 0.6321
O ×2 at 0.2952 0.7324 0.6498
O ×2 at 0.4956 0.5230 0.7571
O ×2 at 0.6912 0.7531 0.5716
O ×2 at 0.8278 0.4853 0.6197
O ×2 at 0.7972 0.6221 0.7670
O ×2 at 0.9939 0.6932 0.5868
O ×2 at 0.7055 0.9922 0.7555
O ×2 at 0.8742 0.0412 0.5642
O ×2 at 0.5671 0.0582 0.5703
O ×2 at 0.6944 0.2516 0.6174
O ×2 at 0.9930 0.8315 0.7881
O ×2 at 0.7344 0.6704 0.9758
O ×2 at 0.2212 0.0342 0.6245
O ×2 at 0.4827 0.8226 0.7918
O ×2 at 0.5444 0.7917 0.1740
O ×2 at 0.1392 0.2283 0.7530
O ×2 at 0.7067 0.9550 0.9820
Volume 446.5 Å³ per formula unit, formation energy -1.789 eV/atom

### ZnH4P2O9
Space group P1 (No. 1), 32 atoms in the conventional cell
Cell: a = 8.347 Å, b = 8.376 Å, c = 9.102 Å, α = 113.75 °, β = 111.71 °, γ = 97.58 °
Zn ×1 at 0.2814 0.6823 0.9775
Zn ×1 at 0.5469 0.4550 0.4917
P ×1 at 0.9670 0.6558 0.6361
P ×1 at 0.2981 0.0408 0.3052
P ×1 at 0.1992 0.4677 0.1777
P ×1 at 0.5647 0.7778 0.8478
H ×1 at 0.0780 0.8958 0.9022
H ×1 at 0.1525 0.1984 0.4279
H ×1 at 0.0304 0.5880 0.2983
H ×1 at 0.4651 0.8769 0.6514
H ×1 at 0.1942 0.7555 0.6031
H ×1 at 0.2131 0.8118 0.3382
H ×1 at 0.0633 0.2086 0.1403
H ×1 at 0.8239 0.9003 0.8794
O ×1 at 0.0787 0.5710 0.7343
O ×1 at 0.2309 0.9106 0.1070
O ×1 at 0.3396 0.5104 0.3604
O ×1 at 0.5721 0.5955 0.7316
O ×1 at 0.2657 0.5115 0.0633
O ×1 at 0.5042 0.7856 0.9843
O ×1 at 0.7735 0.5464 0.4982
O ×1 at 0.4746 0.1933 0.4053
O ×1 at 0.9736 0.8466 0.7818
O ×1 at 0.1346 0.1200 0.3071
O ×1 at 0.0692 0.5874 0.2091
O ×1 at 0.4253 0.8433 0.7253
O ×1 at 0.0604 0.7054 0.5300
O ×1 at 0.3134 0.9304 0.4115
O ×1 at 0.0756 0.2596 0.0646
O ×1 at 0.7535 0.9325 0.9454
O ×1 at 0.2163 0.1498 0.7457
O ×1 at 0.2824 0.2650 0.7180
Volume 255.4 Å³ per formula unit, formation energy -1.726 eV/atom

### Zn2HPO5
Space group P-1 (No. 2), 18 atoms in the conventional cell
Cell: a = 5.529 Å, b = 5.673 Å, c = 6.448 Å, α = 77.27 °, β = 77.18 °, γ = 86.97 °
Zn ×2 at 0.3861 0.2486 0.5078
Zn ×2 at 0.0270 0.7385 0.8108
P ×2 at 0.8356 0.2498 0.7247
H ×2 at 0.4318 0.9054 0.8246
O ×2 at 0.7737 0.9917 0.8507
O ×2 at 0.9421 0.3868 0.8657
O ×2 at 0.6003 0.3808 0.6662
O ×2 at 0.9701 0.7521 0.4877
O ×2 at 0.3600 0.8895 0.7040
Volume 96.2 Å³ per formula unit, formation energy -2.087 eV/atom

### Zn3H4P2O8
Space group P2_1/c (No. 14), 68 atoms in the conventional cell
Cell: a = 5.227 Å, b = 10.333 Å, c = 17.926 Å, β = 105.78 °
Zn ×4 at 0.0374 0.8348 0.1970
Zn ×4 at 0.6890 0.8481 0.9944
Zn ×4 at 0.2006 0.6499 0.9964
P ×4 at 0.7959 0.6063 0.0928
P ×4 at 0.1041 0.9134 0.9027
H ×4 at 0.5396 0.8023 0.7288
H ×4 at 0.5552 0.7268 0.2675
H ×4 at 0.0246 0.6063 0.2764
H ×4 at 0.1836 0.9424 0.2486
O ×4 at 0.9538 0.6640 0.1705
O ×4 at 0.1235 0.8531 0.8248
O ×4 at 0.8731 0.6848 0.0264
O ×4 at 0.3007 0.8310 0.9647
O ×4 at 0.8004 0.9452 0.0928
O ×4 at 0.1232 0.5330 0.9122
O ×4 at 0.5014 0.8722 0.5824
O ×4 at 0.8274 0.5959 0.4120
Volume 233.0 Å³ per formula unit, formation energy -1.667 eV/atom

### ZrH6P2O10
Space group P2_1 (No. 4), 38 atoms in the conventional cell
Cell: a = 5.304 Å, b = 6.603 Å, c = 13.239 Å, β = 100.40 °
Zr ×2 at 0.7098 0.2311 0.8797
P ×2 at 0.2972 0.2318 0.0547
P ×2 at 0.1187 0.1633 0.7091
H ×2 at 0.2758 0.8619 0.6906
H ×2 at 0.2495 0.2318 0.5686
H ×2 at 0.4084 0.1466 0.2641
H ×2 at 0.6610 0.2266 0.5604
H ×2 at 0.3027 0.3252 0.3157
H ×2 at 0.5069 0.6670 0.5424
O ×2 at 0.0581 0.2277 0.9712
O ×2 at 0.3020 0.0468 0.1251
O ×2 at 0.2972 0.4200 0.1209
O ×2 at 0.5332 0.2313 0.0038
O ×2 at 0.8779 0.2221 0.7469
O ×2 at 0.3638 0.2307 0.7765
O ×2 at 0.1126 0.9272 0.6989
O ×2 at 0.0950 0.2591 0.6005
O ×2 at 0.4486 0.2350 0.3236
O ×2 at 0.4943 0.6553 0.4683
Volume 228.0 Å³ per formula unit, formation energy -2.084 eV/atom

### ZrH4P2O9
Space group P2_1/c (No. 14), 64 atoms in the conventional cell
Cell: a = 8.966 Å, b = 5.206 Å, c = 16.216 Å, β = 111.13 °
Zr ×4 at 0.7606 0.2469 0.5140
P ×4 at 0.0026 0.7470 0.6149
P ×4 at 0.4697 0.2592 0.6040
H ×4 at 0.1607 0.5795 0.7367
H ×4 at 0.4216 0.2645 0.7260
H ×4 at 0.7990 0.6181 0.7471
H ×4 at 0.6920 0.7884 0.6714
O ×4 at 0.1110 0.6763 0.5651
O ×4 at 0.9425 0.0210 0.5975
O ×4 at 0.8639 0.5585 0.5935
O ×4 at 0.1022 0.7415 0.7166
O ×4 at 0.3324 0.0750 0.5604
O ×4 at 0.4240 0.5308 0.5693
O ×4 at 0.5128 0.2529 0.7059
O ×4 at 0.6218 0.1737 0.5906
O ×4 at 0.7381 0.7768 0.7351
Volume 176.5 Å³ per formula unit, formation energy -2.278 eV/atom


# Relaxed crystal structure (±0.05 eV per atom)

### PbH2O2
Space group P-1 (No. 2), 20 atoms in the conventional cell
Cell: a = 3.789 Å, b = 7.660 Å, c = 8.297 Å, α = 89.87 °, β = 89.83 °, γ = 90.00 °
H ×2; neighbours 1 O at 0.97 Å
H ×2; neighbours 1 O at 0.97 Å
H ×2; neighbours 1 O at 0.97 Å
H ×2; neighbours 1 O at 0.97 Å
Pb ×2; neighbours 4 O at 2.19–2.81 Å
Pb ×2; neighbours 4 O at 2.19–2.80 Å
O ×2; neighbours 1 H at 0.97 Å, 2 Pb at 2.19–2.81 Å
O ×2; neighbours 1 H at 0.97 Å, 2 Pb at 2.19–2.80 Å
O ×2; neighbours 1 H at 0.97 Å, 2 Pb at 2.36 Å
O ×2; neighbours 1 H at 0.97 Å, 2 Pb at 2.36 Å
Volume 60.2 Å³ per formula unit, formation energy -5.13 eV per formula unit